## Crystal structure (computed, ±0.05 eV per atom)

YbZn2P2
Space group P-3m1 (No. 164), 5 atoms in the conventional cell
Cell: a = 4.028 Å, c = 6.714 Å
Yb ×1 at 0.0000 0.0000 0.0000; neighbours 6 P at 2.90 Å, 6 Zn at 3.38 Å, 6 Yb at 4.03 Å
Zn ×2 at 0.3333 0.6667 0.3660; neighbours 4 P at 2.44–2.52 Å, 3 Zn at 2.94 Å, 3 Yb at 3.38 Å
P ×2 at 0.3333 0.6667 0.7420; neighbours 4 Zn at 2.44–2.52 Å, 3 Yb at 2.90 Å
Volume 94.4 Å³ per formula unit, formation energy -4.08 eV per formula unit
Same arrangement of atoms: BaCd2P2, BaMg2As2, Mg2SmSb2, Li2CeP2